## Mixtures of solids and their lowest-energy products at 0 K (calculated, from a machine-learned potential)

H2O + BaO → BaH2O2
Formation energies (kJ/mol): H2O -323; BaO -553; BaH2O2 -974.
ΔE = 1×(-974) − 1×(-323) − 1×(-553) = -98 ± 16 kJ/mol

ErN + BN: no products of lower energy found

Sc2O3 + Cr2O3: no products of lower energy found

* * *

SiS2 + Ag: no products of lower energy found
MgS + PdS: no products of lower energy found
GeS2 + Hf = Ge + HfS2   -4.02 ± 0.14 eV
GaF3 + EuF3: no products of lower energy found

* * *

MgSe + RuSe2: no products of lower energy found
HfSe2 + Sc2Se3: no products of lower energy found
Ho2Te3 + Nd2Te3: no products of lower energy found
NbBr5 + 5 Na -> Nb + 5 NaBr   -1240 ± 20 kJ/mol
BaS + Be: no products of lower energy found
HoN + CeN: no products of lower energy found
BeO + Mg: no products of lower energy found
ZrBr4 + FeBr2: no products of lower energy found
BiI3 + NbI5: no products of lower energy found
YCl3 + Nb: no products of lower energy found